# Relaxed crystal structures (calculated, machine-learned potential, ±0.03 eV per atom)

### Li3CuFe2O6
Space group C2/m (No. 12), 24 atoms in the conventional cell
Cell: a = 12.741 Å, b = 2.918 Å, c = 5.844 Å, β = 103.66 °
Li ×2 at 0.5000 0.5000 0.0000
Li ×4 at 0.6625 0.0000 0.3329
Fe ×4 at 0.6660 0.0000 0.8298
Cu ×2 at 0.5000 0.5000 0.5000
O ×4 at 0.6614 0.5000 0.5917
O ×4 at 0.8295 0.0000 0.9279
O ×4 at 0.9958 0.5000 0.2638
Volume 105.6 Å³ per formula unit, formation energy −20.41 eV per formula unit

### Li2CuFe3O8
Space group P-1 (No. 2), 14 atoms in the conventional cell
Cell: a = 5.726 Å, b = 5.730 Å, c = 5.887 Å, α = 118.76 °, β = 118.55 °, γ = 90.70 °
Li ×1 at 0.5000 0.0000 0.0000
Li ×1 at 0.0000 0.0000 0.5000
Fe ×1 at 0.5000 0.5000 0.5000
Fe ×1 at 0.0000 0.5000 0.0000
Fe ×1 at 0.5000 0.0000 0.5000
Cu ×1 at 0.0000 0.0000 0.0000
O ×2 at 0.2346 0.2488 0.0293
O ×2 at 0.2551 0.8031 0.0588
O ×2 at 0.6961 0.7572 0.4639
O ×2 at 0.7426 0.2444 0.5206
Volume 141.2 Å³ per formula unit, formation energy −19.89 eV per formula unit

### LiCuFeO4
Space group Imma (No. 74), 28 atoms in the conventional cell
Cell: a = 5.426 Å, b = 5.482 Å, c = 9.615 Å
Li ×4 at 0.0000 0.2500 0.1432
Fe ×4 at 0.0000 0.0000 0.5000
Cu ×4 at 0.7500 0.7500 0.2500
O ×8 at 0.0000 0.9723 0.2750
O ×8 at 0.2734 0.2500 0.0093
Volume 71.5 Å³ per formula unit, formation energy −8.99 eV per formula unit